# Crystal structures (calculated, ±5 kJ/mol per atom)

C3H9NO3S2
Space group P-1 (No. 2), 72 atoms in the conventional cell
Cell: a = 5.786 Å, b = 7.630 Å, c = 16.158 Å, α = 88.46 °, β = 88.70 °, γ = 77.48 °
H ×2; neighbours 1 C at 1.09 Å
H ×2; neighbours 1 C at 1.09 Å
H ×2; neighbours 1 C at 1.09 Å
H ×2; neighbours 1 C at 1.09 Å
H ×2; neighbours 1 C at 1.09 Å
H ×2; neighbours 1 C at 1.09 Å
H ×2; neighbours 1 C at 1.09 Å
H ×2; neighbours 1 C at 1.09 Å
H ×2; neighbours 1 C at 1.09 Å
H ×2; neighbours 1 C at 1.09 Å
H ×2; neighbours 1 C at 1.09 Å
H ×2; neighbours 1 C at 1.09 Å
H ×2; neighbours 1 C at 1.09 Å
H ×2; neighbours 1 C at 1.09 Å
H ×2; neighbours 1 C at 1.09 Å
H ×2; neighbours 1 C at 1.09 Å
H ×2; neighbours 1 C at 1.09 Å
H ×2; neighbours 1 C at 1.09 Å
C ×2; neighbours 3 H at 1.09 Å, 1 S at 1.76 Å
C ×2; neighbours 3 H at 1.09 Å, 1 S at 1.76 Å
C ×2; neighbours 3 H at 1.09 Å, 1 S at 1.74 Å
C ×2; neighbours 3 H at 1.09 Å, 1 S at 1.76 Å
C ×2; neighbours 3 H at 1.09 Å, 1 S at 1.75 Å
C ×2; neighbours 3 H at 1.09 Å, 1 S at 1.76 Å
S ×2; neighbours 2 O at 1.44 Å, 1 N at 1.61 Å, 1 C at 1.76 Å
S ×2; neighbours 1 O at 1.45 Å, 1 N at 1.56 Å, 2 C at 1.74–1.76 Å
S ×2; neighbours 1 O at 1.45 Å, 1 N at 1.56 Å, 2 C at 1.75 Å
S ×2; neighbours 2 O at 1.44 Å, 1 N at 1.61 Å, 1 C at 1.76 Å
N ×2; neighbours 2 S at 1.56–1.61 Å
N ×2; neighbours 2 S at 1.56–1.61 Å
O ×2; neighbours 1 S at 1.44 Å
O ×2; neighbours 1 S at 1.44 Å
O ×2; neighbours 1 S at 1.45 Å
O ×2; neighbours 1 S at 1.45 Å
O ×2; neighbours 1 S at 1.44 Å
O ×2; neighbours 1 S at 1.44 Å
Volume 174.0 Å³ per formula unit, formation energy -655 kJ/mol

CH7N3O4S
Space group P2_1/c (No. 14), 64 atoms in the conventional cell
Cell: a = 8.074 Å, b = 4.884 Å, c = 16.436 Å, β = 119.03 °
H ×4; neighbours 1 O at 1.00 Å
H ×4; neighbours 1 N at 1.01 Å
H ×4; neighbours 1 N at 1.01 Å
H ×4; neighbours 1 N at 1.01 Å
H ×4; neighbours 1 N at 1.01 Å
H ×4; neighbours 1 N at 1.01 Å
H ×4; neighbours 1 N at 1.01 Å
C ×4; neighbours 3 N at 1.32 Å
S ×4; neighbours 4 O at 1.44–1.57 Å
N ×4; neighbours 2 H at 1.01 Å, 1 C at 1.32 Å
N ×4; neighbours 2 H at 1.01 Å, 1 C at 1.34 Å
N ×4; neighbours 2 H at 1.01 Å, 1 C at 1.32 Å
O ×4; neighbours 1 S at 1.44 Å
O ×4; neighbours 1 S at 1.45 Å
O ×4; neighbours 1 S at 1.47 Å
O ×4; neighbours 1 H at 1.00 Å, 1 S at 1.57 Å
Volume 141.7 Å³ per formula unit, formation energy -1177 kJ/mol

C9H27N3O5S2
Space group P2_1/c (No. 14), 184 atoms in the conventional cell
Cell: a = 8.724 Å, b = 10.112 Å, c = 19.172 Å, β = 108.11 °
H ×4; neighbours 1 C at 1.09 Å
H ×4; neighbours 1 C at 1.09 Å
H ×4; neighbours 1 C at 1.09 Å
H ×4; neighbours 1 C at 1.09 Å
H ×4; neighbours 1 C at 1.09 Å
H ×4; neighbours 1 C at 1.09 Å
H ×4; neighbours 1 C at 1.09 Å
H ×4; neighbours 1 C at 1.09 Å
H ×4; neighbours 1 C at 1.09 Å
H ×4; neighbours 1 C at 1.09 Å
H ×4; neighbours 1 C at 1.09 Å
H ×4; neighbours 1 C at 1.09 Å
H ×4; neighbours 1 C at 1.09 Å
H ×4; neighbours 1 C at 1.09 Å
H ×4; neighbours 1 C at 1.09 Å
H ×4; neighbours 1 C at 1.09 Å
H ×4; neighbours 1 C at 1.09 Å
H ×4; neighbours 1 C at 1.09 Å
H ×4; neighbours 1 C at 1.09 Å
H ×4; neighbours 1 C at 1.09 Å
H ×4; neighbours 1 N at 1.02 Å
H ×4; neighbours 1 N at 1.01 Å
H ×4; neighbours 1 N at 1.02 Å
H ×4; neighbours 1 N at 1.01 Å
H ×4; neighbours 1 O at 0.97 Å
H ×4; neighbours 1 O at 0.97 Å
H ×4; neighbours 1 O at 1.02 Å
C ×4; neighbours 2 H at 1.09 Å, 1 N at 1.51 Å, 1 C at 1.51 Å
C ×4; neighbours 3 H at 1.09 Å, 1 C at 1.51 Å
C ×4; neighbours 2 H at 1.09 Å, 1 N at 1.51 Å, 1 C at 1.51 Å
C ×4; neighbours 3 H at 1.09 Å, 1 C at 1.51 Å
C ×4; neighbours 2 H at 1.09 Å, 1 N at 1.51 Å, 1 C at 1.51 Å
C ×4; neighbours 3 H at 1.09 Å, 1 C at 1.51 Å
C ×4; neighbours 2 H at 1.09 Å, 1 N at 1.51 Å, 1 C at 1.51 Å
C ×4; neighbours 3 H at 1.09 Å, 1 C at 1.51 Å
C ×4; neighbours 2 N at 1.34 Å, 1 S at 1.70 Å
S ×4; neighbours 1 C at 1.70 Å
S ×4; neighbours 4 O at 1.45–1.56 Å
N ×4; neighbours 4 C at 1.51 Å
N ×4; neighbours 2 H at 1.01 Å, 1 C at 1.34 Å
N ×4; neighbours 2 H at 1.01 Å, 1 C at 1.34 Å
O ×4; neighbours 2 H at 0.97 Å
O ×4; neighbours 1 H at 1.02 Å, 1 S at 1.56 Å
O ×4; neighbours 1 S at 1.46 Å
O ×4; neighbours 1 S at 1.45 Å
O ×4; neighbours 1 S at 1.45 Å
Volume 401.9 Å³ per formula unit, formation energy -1876 kJ/mol